Lowest-energy products of mixtures of solids, 0 K (computed, from a machine-learned potential)

CCl3 + Dy = C + DyCl3   -902 ± 10 kJ/mol
3 OsBr4 + 4 Dy = 3 Os + 4 DyBr3   -2967 ± 40 kJ/mol
PCl5 + 5 Li = P + 5 LiCl   -1613 ± 20 kJ/mol
AcN + 4 Ga = AcGa3 + GaN   -141 ± 50 kJ/mol
Pm2O3 + 3 Ca = 2 Pm + 3 CaO   -71 ± 15 kJ/mol
DyN + GdN: no products of lower energy found
14 Ag2O + 4 Tc = 25 Ag + TcO2 + 3 AgTcO4   -1866 ± 80 kJ/mol
AuCl3 + 3 Cs = Au + 3 CsCl   -1211 ± 13 kJ/mol

* * *

CCl4 + Re = C + ReCl4   -2.07 ± 0.12 eV
IrCl3 + 3 EuCl2 = Ir + 3 EuCl3   -0.54 ± 0.3 eV

* * *

Polymorphs of NaH6CN2ClO2 (±8 kJ/mol)

a) Pmn2_1, 142.2 Å³ per formula unit, energy above the lowest 0.0 kJ/mol; a = 17.275 Å, b = 6.442 Å, c = 5.110 Å
   Na: 4 O at 2.31–2.41 Å, 2 Cl at 2.84–2.89 Å
   H: 0 to 1 O at 0.97 Å, 0 to 1 N at 1.01 Å
   C: 1 O at 1.26 Å, 2 N at 1.34 Å
   N: 2 H at 1.01 Å, 1 C at 1.34 Å
   Cl: 2 Na at 2.84–2.89 Å
   O: 0 to 2 H at 0.97 Å, 2 Na at 2.31–2.41 Å, 0 to 1 C at 1.26 Å

b) C2, 142.2 Å³ per formula unit, energy above the lowest 0.0 kJ/mol; a = 18.406 Å, b = 5.113 Å, c = 6.441 Å, β = 110.2 °
   Na: 4 O at 2.32–2.40 Å, 2 Cl at 2.83–2.90 Å
   H: 0 to 1 O at 0.97 Å, 0 to 1 N at 1.01 Å
   C: 1 O at 1.26 Å, 2 N at 1.34 Å
   N: 2 H at 1.01 Å, 1 C at 1.34 Å
   Cl: 2 Na at 2.83–2.90 Å
   O: 0 to 2 H at 0.97 Å, 2 Na at 2.32–2.40 Å, 0 to 1 C at 1.26 Å